## Li3A3Te2O12 (Ia-3d), A = Pr, Nd, Sm, Eu, Gd, Tb, Dy, Ho, Er, Tm and Lu (computed, ±3 kJ/mol per atom)

{"compound": "Li3Pr3Te2O12", "a (Å)": "12.539", "volume per formula unit (Å³)": "246.4", "formation energy from the elements (kJ/mol)": "-5006"}
{"compound": "Li3Nd3Te2O12", "a (Å)": "12.488", "volume per formula unit (Å³)": "243.4", "formation energy from the elements (kJ/mol)": "-5024"}
{"compound": "Li3Sm3Te2O12", "a (Å)": "12.399", "volume per formula unit (Å³)": "238.3", "formation energy from the elements (kJ/mol)": "-5033"}
{"compound": "Li3Eu3Te2O12", "a (Å)": "12.366", "volume per formula unit (Å³)": "236.4", "formation energy from the elements (kJ/mol)": "-4777"}
{"compound": "Li3Gd3Te2O12", "a (Å)": "12.329", "volume per formula unit (Å³)": "234.2", "formation energy from the elements (kJ/mol)": "-5053"}
{"compound": "Li3Tb3Te2O12", "a (Å)": "12.283", "volume per formula unit (Å³)": "231.6", "formation energy from the elements (kJ/mol)": "-5076"}
{"compound": "Li3Dy3Te2O12", "a (Å)": "12.247", "volume per formula unit (Å³)": "229.6", "formation energy from the elements (kJ/mol)": "-5094"}
{"compound": "Li3Ho3Te2O12", "a (Å)": "12.208", "volume per formula unit (Å³)": "227.4", "formation energy from the elements (kJ/mol)": "-5111"}
{"compound": "Li3Er3Te2O12", "a (Å)": "12.177", "volume per formula unit (Å³)": "225.7", "formation energy from the elements (kJ/mol)": "-5124"}
{"compound": "Li3Tm3Te2O12", "a (Å)": "12.143", "volume per formula unit (Å³)": "223.8", "formation energy from the elements (kJ/mol)": "-5112"}
{"compound": "Li3Lu3Te2O12", "a (Å)": "12.091", "volume per formula unit (Å³)": "220.9", "formation energy from the elements (kJ/mol)": "-5089"}


## Solid-state reactions, energies at 0 K

2 Li2Te + HfI4 → 4 LiI + HfTe2
Formation energies (eV): Li2Te -3.604; HfI4 -5.143; LiI -2.820; HfTe2 -2.971.
ΔE = 4×(-2.820) + 1×(-2.971) − 2×(-3.604) − 1×(-5.143) ≈ -1.90 ± 0.3 eV

4 KI + ZrBr4 → 4 KBr + ZrI4
Formation energies (eV): KI -3.4070; ZrBr4 -7.2228; KBr -4.0104; ZrI4 -5.1650.
ΔE = 4×(-4.0104) + 1×(-5.1650) − 4×(-3.4070) − 1×(-7.2228) ≈ -0.36 ± 0.09 eV


Li2Te + BaI2 → 2 LiI + BaTe   0.09 ± 0.18 eV
RbF + CsCl → RbCl + CsF   0.11 ± 0.03 eV
Na2S + 2 AgCl → 2 NaCl + Ag2S   -2.37 ± 0.16 eV
2 CdTe + ZrI4 → 2 CdI2 + ZrTe2   -0.05 ± 0.3 eV
2 NaCl + SrI2 → 2 NaI + SrCl2   -0.25 ± 0.05 eV
4 AgF + HfS2 → 2 Ag2S + HfF4   -6.94 ± 0.3 eV
2 NaCl + BeS → Na2S + BeCl2   2.18 ± 0.14 eV
3 CaS + 2 GdBr3 → 3 CaBr2 + Gd2S3   -1.28 ± 0.3 eV


Li2Te + BaSe ⟶ Li2Se + BaTe   -4 ± 3 kcal/mol
2 GdCl3 + Lu2Te3 ⟶ Gd2Te3 + 2 LuCl3   23 ± 9 kcal/mol